Crystal structure (calculated, machine-learned potential, ±3 kJ/mol per atom)

### Na12NbO7
Space group R-3 (No. 148), 60 atoms in the conventional cell
Cell: a = 11.895 Å, c = 8.560 Å
Na ×18 at 0.7807 0.6946 0.0157; neighbours 3 O at 2.22–2.64 Å
Na ×18 at 0.7124 0.4864 0.6538; neighbours 3 O at 2.23–2.33 Å
Nb ×3 at 0.6667 0.3333 0.3333; neighbours 6 O at 2.04 Å
O ×18 at 0.7075 0.4904 0.1982; neighbours 1 Nb at 2.04 Å, 5 Na at 2.22–2.64 Å
O ×3 at 0.6667 0.3333 0.8333; neighbours 6 Na at 2.23 Å
Volume 349.7 Å³ per formula unit, formation energy -2905 kJ/mol

---

Crystal structures (±0.03 eV/atom)

### Na8NbO6
Space group P6_3cm (No. 185), 30 atoms in the conventional cell
Cell: a = 6.361 Å, c = 13.133 Å
Na ×6 at 0.6967 0.6967 0.2707
Na ×6 at 0.6058 0.6058 0.6286
Na ×4 at 0.6667 0.3333 0.9087
Nb ×2 at 0.0000 0.0000 0.4842
O ×6 at 0.7114 0.7114 0.4558
O ×4 at 0.6667 0.3333 0.7230
O ×2 at 0.0000 0.0000 0.6283
Volume 230.1 Å³ per formula unit, formation energy -1.771 eV/atom
Same arrangement of atoms: Rb8SnO6, Na8NiO6, Li8SiO6, Na8SnO6

### Na3Nb6O11
Space group P-3m1 (No. 164), 20 atoms in the conventional cell
Cell: a = 6.126 Å, c = 7.911 Å
Na ×1 at 0.0000 0.0000 0.5000
Na ×2 at 0.3333 0.6667 0.5695
Nb ×6 at 0.1577 0.8423 0.1467
O ×6 at 0.1505 0.8495 0.7107
O ×3 at 0.0000 0.5000 0.0000
O ×2 at 0.3333 0.6667 0.2750
Volume 257.1 Å³ per formula unit, formation energy -2.402 eV/atom
Same arrangement of atoms: Mn3Nb6O11

### NaNbO3
Space group Pc (No. 7), 60 atoms in the conventional cell
Cell: a = 23.389 Å, b = 5.454 Å, c = 5.527 Å, β = 90.11 °
Na ×2 at 0.7524 0.7549 0.0035
Na ×2 at 0.2525 0.7446 0.0001
Na ×2 at 0.9179 0.2452 0.5327
Na ×2 at 0.5866 0.7537 0.0214
Na ×2 at 0.4191 0.2603 0.4553
Na ×2 at 0.0857 0.7393 0.9615
Nb ×2 at 0.0037 0.7593 0.4821
Nb ×2 at 0.5028 0.2488 0.9755
Nb ×2 at 0.6696 0.7489 0.5199
Nb ×2 at 0.8369 0.2587 0.0281
Nb ×2 at 0.1698 0.7522 0.4802
Nb ×2 at 0.3367 0.2405 0.9748
O ×2 at 0.7484 0.8151 0.5078
O ×2 at 0.2484 0.6833 0.4958
O ×2 at 0.9153 0.3194 0.9925
O ×2 at 0.5814 0.6808 0.4831
O ×2 at 0.4150 0.1785 0.0188
O ×2 at 0.0819 0.8217 0.5251
O ×2 at 0.9862 0.9595 0.7956
O ×2 at 0.5098 0.0437 0.2957
O ×2 at 0.4855 0.5387 0.2168
O ×2 at 0.0105 0.4602 0.7211
O ×2 at 0.6531 0.9653 0.7765
O ×2 at 0.8429 0.0366 0.2880
O ×2 at 0.1527 0.5385 0.2227
O ×2 at 0.3433 0.4622 0.7164
O ×2 at 0.3199 0.9616 0.7869
O ×2 at 0.1761 0.0439 0.3015
O ×2 at 0.8204 0.5380 0.2176
O ×2 at 0.6755 0.4581 0.7029
Volume 58.8 Å³ per formula unit, formation energy -2.721 eV/atom

### NaNbO2
Space group P6_3/mmc (No. 194), 8 atoms in the conventional cell
Cell: a = 2.945 Å, c = 11.471 Å
Na ×2 at 0.0000 0.0000 0.0000
Nb ×2 at 0.3333 0.6667 0.7500
O ×4 at 0.3333 0.6667 0.3631
Volume 43.1 Å³ per formula unit, formation energy -2.474 eV/atom

### NaNb4P6O24
Space group P1 (No. 1), 35 atoms in the conventional cell
Cell: a = 8.739 Å, b = 8.753 Å, c = 8.861 Å, α = 60.45 °, β = 60.78 °, γ = 60.06 °
Na ×1 at 0.5014 0.4951 0.5018
Nb ×1 at 0.3547 0.3578 0.9340
Nb ×1 at 0.8575 0.8614 0.4224
Nb ×1 at 0.6447 0.6415 0.0677
Nb ×1 at 0.1398 0.1420 0.5768
P ×1 at 0.2541 0.5361 0.2499
P ×1 at 0.5304 0.9588 0.2538
P ×1 at 0.9606 0.2534 0.2507
P ×1 at 0.4652 0.0413 0.7461
P ×1 at 0.0382 0.7499 0.7491
P ×1 at 0.7497 0.4617 0.7494
O ×1 at 0.5067 0.1175 0.0776
O ×1 at 0.1163 0.3074 0.0775
O ×1 at 0.3036 0.5094 0.0718
O ×1 at 0.7779 0.6312 0.5853
O ×1 at 0.6331 0.0211 0.5775
O ×1 at 0.0006 0.7829 0.5826
O ×1 at 0.4926 0.8766 0.9196
O ×1 at 0.8799 0.7081 0.9244
O ×1 at 0.7114 0.4826 0.9270
O ×1 at 0.2227 0.3589 0.4130
O ×1 at 0.3563 0.9968 0.4179
O ×1 at 0.9975 0.2211 0.4195
O ×1 at 0.5918 0.4245 0.7589
O ×1 at 0.4200 0.2248 0.7647
O ×1 at 0.2241 0.5920 0.7542
O ×1 at 0.6990 0.9405 0.2814
O ×1 at 0.9536 0.0787 0.2631
O ×1 at 0.0825 0.7062 0.2685
O ×1 at 0.4175 0.5575 0.2493
O ×1 at 0.5612 0.7752 0.2458
O ×1 at 0.7755 0.4144 0.2473
O ×1 at 0.2947 0.0562 0.7203
O ×1 at 0.0560 0.9277 0.7256
O ×1 at 0.9291 0.2896 0.7254
Volume 483.9 Å³ per formula unit, formation energy -2.621 eV/atom

### NaNb2PO8
Space group P2_1 (No. 4), 48 atoms in the conventional cell
Cell: a = 6.676 Å, b = 5.375 Å, c = 17.874 Å, β = 90.01 °
Na ×2 at 0.7221 0.1907 0.2164
Na ×2 at 0.2204 0.7694 0.2845
Nb ×2 at 0.5144 0.7366 0.1257
Nb ×2 at 0.6580 0.2431 0.5383
Nb ×2 at 0.8351 0.2616 0.0401
Nb ×2 at 0.9859 0.7382 0.6259
P ×2 at 0.3014 0.2120 0.6860
P ×2 at 0.1973 0.2498 0.1862
O ×2 at 0.0118 0.2338 0.1367
O ×2 at 0.1543 0.7318 0.5395
O ×2 at 0.3463 0.7293 0.0390
O ×2 at 0.2087 0.9505 0.6835
O ×2 at 0.3491 0.9389 0.8917
O ×2 at 0.4655 0.4229 0.4899
O ×2 at 0.7095 0.0090 0.8166
O ×2 at 0.1275 0.2007 0.2672
O ×2 at 0.7016 0.9454 0.0904
O ×2 at 0.6281 0.7594 0.2330
O ×2 at 0.2057 0.0121 0.4087
O ×2 at 0.8504 0.9138 0.3323
O ×2 at 0.1506 0.5181 0.3935
O ×2 at 0.4867 0.2245 0.6364
O ×2 at 0.3481 0.0445 0.1681
O ×2 at 0.9675 0.5351 0.0060
Volume 160.3 Å³ per formula unit, formation energy -2.735 eV/atom